Reactions of solids, 0 K (calculated)

SrO + 5 TeO2 -> SrTe5O11   0.23 ± 0.5 eV
TcI4 + 2 RbI -> Rb2TcI6   -0.33 ± 0.07 eV
5 Fe2O3 + 3 Pr2O3 -> 2 Pr3Fe5O12   -2.64 ± 0.7 eV

Mixtures of solids and their lowest-energy products at 0 K

SrO + Pu: no products of lower energy found

SnCl2 + Hg: no products of lower energy found

CaS + Ir2S3: no products of lower energy found

3 PbF4 + 2 Ru = 3 PbF2 + 2 RuF3
Formation energies (eV): PbF4 -9.349; Ru 0.000; PbF2 -6.965; RuF3 -6.595.
ΔE = 3×(-6.965) + 2×(-6.595) − 3×(-9.349) − 2×(0.000) ≈ -6.04 ± 0.3 eV